Relaxed crystal structures (calculated, ±6 kJ/mol per atom)

### Th2Au3Al4Si2
Space group Cmmm (No. 65), 22 atoms in the conventional cell
Cell: a = 4.253 Å, b = 23.532 Å, c = 4.234 Å
Th ×4 at 0.5000 0.1779 0.5000
Al ×4 at 0.5000 0.4375 0.5000
Al ×4 at 0.5000 0.0624 0.0000
Si ×4 at 0.5000 0.2738 0.0000
Au ×4 at 0.5000 0.3767 0.0000
Au ×2 at 0.5000 0.0000 0.5000
Volume 211.9 Å³ per formula unit, formation energy -749 kJ/mol

### SmAu3Al7
Space group R-3c (No. 167), 66 atoms in the conventional cell
Cell: a = 8.022 Å, c = 20.968 Å
Sm ×6 at 0.3333 0.6667 0.6667
Al ×36 at 0.5398 0.6772 0.5297
Al ×6 at 0.6667 0.3333 0.5833
Au ×18 at 0.3333 0.9898 0.4167
Volume 194.8 Å³ per formula unit, formation energy -580 kJ/mol

### SmAuAl
Space group Pnma (No. 62), 12 atoms in the conventional cell
Cell: a = 7.307 Å, b = 4.495 Å, c = 7.682 Å
Sm ×4 at 0.0087 0.7500 0.1952
Al ×4 at 0.1726 0.7500 0.5796
Au ×4 at 0.2935 0.7500 0.9059
Volume 63.1 Å³ per formula unit, formation energy -234 kJ/mol

### SmAu2Al2
Space group P4/nmm (No. 129), 10 atoms in the conventional cell, origin choice 2
Cell: a = 4.317 Å, c = 10.417 Å
Sm ×2 at 0.7500 0.7500 0.2496
Al ×2 at 0.7500 0.2500 0.5000
Al ×2 at 0.7500 0.7500 0.8682
Au ×2 at 0.7500 0.2500 0.0000
Au ×2 at 0.7500 0.7500 0.6318
Volume 97.1 Å³ per formula unit, formation energy -364 kJ/mol

### SrAu2Al2
Space group P4/nmm (No. 129), 10 atoms in the conventional cell, origin choice 2
Cell: a = 4.459 Å, c = 10.437 Å
Sr ×2 at 0.7500 0.7500 0.2484
Al ×2 at 0.7500 0.2500 0.5000
Al ×2 at 0.7500 0.7500 0.8746
Au ×2 at 0.7500 0.2500 0.0000
Au ×2 at 0.7500 0.7500 0.6293
Volume 103.7 Å³ per formula unit, formation energy -294 kJ/mol

### TbAuAl
Space group Pnma (No. 62), 12 atoms in the conventional cell
Cell: a = 7.172 Å, b = 4.442 Å, c = 7.692 Å
Tb ×4 at 0.0075 0.2500 0.6979
Al ×4 at 0.1744 0.2500 0.0794
Au ×4 at 0.2888 0.2500 0.4064
Volume 61.3 Å³ per formula unit, formation energy -239 kJ/mol

* * *

Relaxed crystal structures (±0.05 eV per atom)

TbAu2Al2
Space group P4/nmm (No. 129), 10 atoms in the conventional cell, origin choice 2
Cell: a = 4.268 Å, c = 10.472 Å
Tb ×2 at 0.2500 0.2500 0.2491; neighbours 8 Al at 3.25–3.39 Å, 9 Au at 3.26–4.03 Å, 4 Tb at 4.27 Å
Al ×2 at 0.2500 0.7500 0.5000; neighbours 4 Au at 2.55 Å, 4 Al at 3.02 Å, 4 Tb at 3.39 Å
Al ×2 at 0.2500 0.2500 0.8670; neighbours 5 Au at 2.44–2.55 Å, 4 Tb at 3.25 Å
Au ×2 at 0.2500 0.7500 0.0000; neighbours 4 Al at 2.55 Å, 4 Au at 3.02 Å, 4 Tb at 3.37 Å
Au ×2 at 0.2500 0.2500 0.6338; neighbours 5 Al at 2.44–2.55 Å, 5 Tb at 3.26–4.03 Å
Volume 95.4 Å³ per formula unit, formation energy -3.66 eV per formula unit

---

TbAu3Al7
Space group R-3c (No. 167), 66 atoms in the conventional cell
Cell: a = 7.997 Å, c = 20.915 Å
Tb ×6 at 0.6667 0.3333 0.3333; neighbours 6 Au at 3.21 Å, 12 Al at 3.29–3.33 Å
Al ×36 at 0.8734 0.3438 0.1963; neighbours 3 Au at 2.56–2.64 Å, 5 Al at 2.79–2.86 Å, 2 Tb at 3.29–3.33 Å
Al ×6 at 0.0000 0.0000 0.2500; neighbours 3 Au at 2.60 Å, 6 Al at 2.86 Å
Au ×18 at 0.6667 0.6579 0.0833; neighbours 7 Al at 2.56–2.64 Å, 2 Tb at 3.21 Å
Volume 193.1 Å³ per formula unit, formation energy -5.96 eV per formula unit

---

TmAuAl
Space group Pnma (No. 62), 12 atoms in the conventional cell
Cell: a = 7.030 Å, b = 4.396 Å, c = 7.670 Å
Tm ×4 at 0.5076 0.2500 0.6990; neighbours 6 Au at 2.98–3.41 Å, 6 Al at 3.06–3.26 Å, 6 Tm at 3.60–4.40 Å
Al ×4 at 0.6759 0.2500 0.0791; neighbours 4 Au at 2.58–2.75 Å, 6 Tm at 3.06–3.26 Å
Au ×4 at 0.7853 0.2500 0.4060; neighbours 4 Al at 2.58–2.75 Å, 6 Tm at 2.98–3.41 Å
Volume 59.3 Å³ per formula unit, formation energy -2.51 eV per formula unit